## CsCr5S8 polymorphs (calculated, from a machine-learned potential, ±7 meV/atom)

A) C2/m, 261.9 Å³ per formula unit, energy above the lowest 0 meV/atom; a = 17.871 Å, b = 3.476 Å, c = 8.710 Å, β = 104.5 °
   Cs (0.000, 0.500, 0.000): 10 S at 3.42–3.60 Å
   Cr (0.500, 0.500, 0.500): 6 S at 2.39 Å
   Cr (0.340, 0.000, 0.518): 6 S at 2.34–2.51 Å
   Cr (0.295, 0.000, 0.165): 6 S at 2.35–2.50 Å
   S (0.076, 0.500, 0.654): 4 Cr at 2.37–2.45 Å, 1 Cs at 3.60 Å
   S (0.088, 0.000, 0.334): 3 Cr at 2.34–2.40 Å, 2 Cs at 3.42 Å
   S (0.172, 0.000, 0.989): 3 Cr at 2.35 Å, 2 Cs at 3.55 Å
   S (0.239, 0.000, 0.658): 5 Cr at 2.42–2.51 Å
B) C2/m, 268.1 Å³ per formula unit, energy above the lowest 52 meV/atom; a = 18.169 Å, b = 3.456 Å, c = 8.718 Å, β = 101.6 °
   Cs (0.500, 0.500, 0.000): 8 S at 3.18–3.87 Å
   Cr (0.500, 0.500, 0.500): 6 S at 2.38–2.44 Å
   Cr (0.162, 0.500, 0.493): 6 S at 2.32–2.49 Å
   Cr (0.204, 0.500, 0.836): 6 S at 2.35–2.56 Å
   S (0.428, 0.000, 0.338): 4 Cr at 2.40–2.56 Å, 2 Cs at 3.87 Å
   S (0.405, 0.500, 0.651): 3 Cr at 2.32–2.38 Å, 1 Cs at 3.18 Å
   S (0.323, 0.500, 0.001): 3 Cr at 2.35 Å, 1 Cs at 3.22 Å
   S (0.262, 0.500, 0.342): 5 Cr at 2.45–2.49 Å


## CsCrI3 polymorphs (±3 kJ/mol)

1) Pbcn, 192.2 Å³ per formula unit, relative energy 0.0 kJ/mol; a = 8.090 Å, b = 13.750 Å, c = 6.913 Å
   Cs (0.500, 0.664, 0.250): 12 I at 3.93–4.37 Å
   Cr (0.500, 0.000, 0.000): 6 I at 2.76–3.08 Å
   I (0.250, 0.086, 0.789): 2 Cr at 2.76–3.08 Å, 4 Cs at 3.93–4.37 Å
   I (0.500, 0.158, 0.250): 2 Cr at 2.78 Å, 4 Cs at 4.05–4.23 Å

2) C2/c, 192.3 Å³ per formula unit, relative energy 3.3 kJ/mol; a = 7.868 Å, b = 14.354 Å, c = 6.823 Å, β = 93.3 °
   Cs (0.000, 0.320, 0.250): 12 I at 3.93–4.45 Å
   Cr (0.500, 0.500, 0.000): 6 I at 2.75–3.09 Å
   I (0.244, 0.071, 0.268): 2 Cr at 2.75–2.77 Å, 4 Cs at 4.06–4.45 Å
   I (0.000, 0.180, 0.750): 2 Cr at 3.09 Å, 4 Cs at 3.93–3.96 Å

3) C2/c, 192.3 Å³ per formula unit, relative energy 0.1 kJ/mol; a = 8.098 Å, b = 13.749 Å, c = 6.908 Å, β = 90.1 °
   Cs (0.500, 0.837, 0.250): 12 I at 3.93–4.36 Å
   Cr (0.000, 0.000, 0.000): 6 I at 2.76–3.08 Å
   I (0.500, 0.658, 0.750): 2 Cr at 2.78 Å, 4 Cs at 4.05–4.23 Å
   I (0.250, 0.086, 0.212): 2 Cr at 2.76–3.08 Å, 4 Cs at 3.93–4.36 Å